# Relaxed crystal structures (calculated, from a machine-learned potential, ±1.2 kcal/mol per atom)

### HoCu5
Space group F-43m (No. 216), 24 atoms in the conventional cell
Cell: a = 6.988 Å
Ho ×4; neighbours 16 Cu at 2.90–3.03 Å
Cu ×16; neighbours 9 Cu at 2.45–2.89 Å, 3 Ho at 2.90 Å
Cu ×4; neighbours 12 Cu at 2.89 Å, 4 Ho at 3.03 Å
Volume 85.3 Å³ per formula unit, formation energy -25 kcal/mol

### HoCu
Space group Pm-3m (No. 221), 2 atoms in the conventional cell
Cell: a = 3.424 Å
Ho ×1; neighbours 8 Cu at 2.97 Å, 6 Ho at 3.42 Å
Cu ×1; neighbours 8 Ho at 2.97 Å
Volume 40.2 Å³ per formula unit, formation energy -11 kcal/mol

### HoCu5
Space group P6/mmm (No. 191), 6 atoms in the conventional cell
Cell: a = 4.994 Å, c = 4.072 Å
Ho ×1; neighbours 18 Cu at 2.88–3.22 Å, 2 Ho at 4.07 Å
Cu ×2; neighbours 9 Cu at 2.49–2.88 Å, 3 Ho at 2.88 Å
Cu ×3; neighbours 8 Cu at 2.49 Å, 4 Ho at 3.22 Å
Volume 87.9 Å³ per formula unit, formation energy -24 kcal/mol

### HoCu2In
Space group Fm-3m (No. 225), 16 atoms in the conventional cell
Cell: a = 6.537 Å
Ho ×4; neighbours 8 Cu at 2.83 Å, 6 In at 3.27 Å, 12 Ho at 4.62 Å
In ×4; neighbours 8 Cu at 2.83 Å, 6 Ho at 3.27 Å
Cu ×8; neighbours 4 Ho at 2.83 Å, 4 In at 2.83 Å, 6 Cu at 3.27 Å
Volume 69.8 Å³ per formula unit, formation energy -39 kcal/mol